Polymorphs of PbThV2O8 (calculated, machine-learned potential, ±8 kJ/mol)

A) I-4m2, 178.0 Å³ per formula unit, relative energy 0.6 kJ/mol; a = 7.408 Å, c = 6.485 Å
   Th: 8 O at 2.40–2.45 Å
   V: 4 O at 1.71 Å
   Pb: 8 O at 2.48–2.61 Å
   O: 1 V at 1.71 Å, 1 Th at 2.40–2.45 Å, 1 Pb at 2.48–2.61 Å

B) P-1, 165.6 Å³ per formula unit, relative energy 3.2 kJ/mol; a = 6.760 Å, b = 6.952 Å, c = 7.265 Å, α = 88.8 °, β = 87.6 °, γ = 76.2 °
   Th: 9 O at 2.37–3.19 Å
   V: 4 O at 1.66–1.76 Å
   Pb: 9 O at 2.46–3.01 Å
   O: 1 V at 1.66–1.76 Å, 0 to 2 Th at 2.37–3.19 Å, 0 to 2 Pb at 2.46–3.01 Å

C) I-4, 157.7 Å³ per formula unit, relative energy 0.0 kJ/mol; a = 5.171 Å, c = 11.793 Å
   Th: 8 O at 2.41–2.44 Å
   V: 4 O at 1.72 Å
   Pb: 8 O at 2.56 Å
   O: 1 V at 1.72 Å, 1 Th at 2.41–2.44 Å, 1 Pb at 2.56 Å


Polymorphs of PbTiO3 (±3 kJ/mol)

1) I4/m, 71.6 Å³ per formula unit, energy above the lowest 6.4 kJ/mol
   Ti: 6 O at 1.76–2.28 Å
   Pb: 5 O at 2.20–2.56 Å
   O: 4 Ti at 1.96–2.28 Å
   O: 1 Ti at 1.76 Å, 2 Pb at 2.45 Å
   O: 1 Ti at 1.86 Å, 3 Pb at 2.20–2.56 Å

2) Pm-3m, 59.9 Å³ per formula unit, energy above the lowest 12.4 kJ/mol
   Ti: 6 O at 1.96 Å
   Pb: 12 O at 2.77 Å
   O: 2 Ti at 1.96 Å, 4 Pb at 2.77 Å

3) P4mm, 63.0 Å³ per formula unit, energy above the lowest 0.0 kJ/mol
   Ti: 6 O at 1.75–2.43 Å
   Pb: 8 O at 2.47–2.79 Å
   O: 2 Ti at 1.97 Å, 2 Pb at 2.47 Å
   O: 2 Ti at 1.75–2.43 Å, 4 Pb at 2.79 Å


Polymorphs of PbTm2S4 (±5 kJ/mol)

a) Cmc2_1, 165.8 Å³ per formula unit, relative energy 0.0 kJ/mol
   Tm: 6 S at 2.65–2.74 Å
   Pb: 7 S at 2.82–3.35 Å
   S: 3 Tm at 2.65–2.74 Å, 1 to 2 Pb at 2.82–3.35 Å

b) Pnma, 164.7 Å³ per formula unit, relative energy 1.6 kJ/mol
   Tm: 6 S at 2.64–2.74 Å
   Pb: 8 S at 2.97–3.52 Å
   S: 3 Tm at 2.64–2.74 Å, 2 Pb at 2.97–3.52 Å

c) P2_1, 179.1 Å³ per formula unit, relative energy 281.3 kJ/mol
   Tm: 4 to 7 S at 2.52–3.24 Å
   Pb: 2 to 7 S at 2.58–3.39 Å
   S: 1 to 4 Tm at 2.52–3.24 Å, 0 to 3 Pb at 2.58–3.39 Å, 0 to 1 S at 2.08–2.12 Å


Polymorphs of PbV2O6 (±7 meV/atom)

A) P1, 160.3 Å³ per formula unit, relative energy 131 meV/atom; a = 7.521 Å, b = 8.228 Å, c = 8.545 Å, α = 114.5 °, β = 90.9 °, γ = 91.9 °
   V: 4 to 5 O at 1.60–2.58 Å
   Pb: 5 to 6 O at 2.18–3.04 Å
   O: 1 to 2 V at 1.60–2.58 Å, 0 to 2 Pb at 2.18–3.04 Å

B) C2/m, 123.5 Å³ per formula unit, relative energy 7 meV/atom; a = 15.377 Å, b = 3.678 Å, c = 9.343 Å, β = 110.7 °
   V: 5 O at 1.63–1.98 Å
   Pb: 8 O at 2.41–2.98 Å
   O: 1 to 3 V at 1.63–1.98 Å, 0 to 2 Pb at 2.41–2.98 Å

C) Pnma, 112.1 Å³ per formula unit, relative energy 0 meV/atom; a = 9.701 Å, b = 3.651 Å, c = 12.656 Å
   V: 6 O at 1.61–2.72 Å
   Pb: 9 O at 2.53–2.86 Å
   O: 1 to 4 V at 1.61–2.72 Å, 0 to 3 Pb at 2.53–2.86 Å


Polymorphs of PbVPO6 (±6 kJ/mol)

A) Pnma, 121.6 Å³ per formula unit, energy above the lowest 5.0 kJ/mol; a = 9.692 Å, b = 13.749 Å, c = 10.951 Å
   V: 4 to 6 O at 1.63–2.21 Å
   P: 4 O at 1.52–1.57 Å
   Pb: 6 to 9 O at 2.32–2.91 Å
   O: 0 to 1 V at 1.63–2.21 Å, 0 to 3 Pb at 2.32–2.91 Å, 0 to 1 P at 1.52–1.57 Å
B) P2_1/c, 114.1 Å³ per formula unit, energy above the lowest 0.0 kJ/mol; a = 5.462 Å, b = 9.831 Å, c = 8.502 Å, β = 90.7 °
   V: 6 O at 1.63–2.16 Å
   P: 4 O at 1.53–1.55 Å
   Pb: 8 O at 2.36–2.99 Å
   O: 0 to 1 P at 1.53–1.55 Å, 0 to 2 V at 1.63–2.16 Å, 1 to 2 Pb at 2.36–2.99 Å


Polymorphs of Pd2As (±7 meV/atom)

1) P-62m, 44.9 Å³ per formula unit, energy above the lowest 9 meV/atom
   As: 9 Pd at 2.48–2.71 Å
   As: 9 Pd at 2.54–2.61 Å
   Pd: 4 As at 2.48–2.54 Å, 10 Pd at 2.84–3.35 Å
   Pd: 5 As at 2.61–2.71 Å, 8 Pd at 2.84–3.31 Å
2) Cmc2_1, 45.1 Å³ per formula unit, energy above the lowest 0 meV/atom
   As: 8 Pd at 2.48–2.74 Å
   As: 9 Pd at 2.48–2.64 Å
   Pd: 4 As at 2.48–2.57 Å, 8 Pd at 2.77–3.27 Å
   Pd: 4 As at 2.48–2.66 Å, 9 Pd at 2.82–3.27 Å
   Pd: 5 As at 2.54–2.74 Å, 8 Pd at 2.77–3.43 Å
   Pd: 4 As at 2.57–2.64 Å, 9 Pd at 2.82–3.43 Å